Crystal structures (computed, ±0.05 eV per atom)

NdPd2Cu3
Space group Imm2 (No. 44), 12 atoms in the conventional cell
Cell: a = 4.900 Å, b = 5.416 Å, c = 7.223 Å
Nd ×2 at 0.5000 0.0000 0.5043
Cu ×4 at 0.2500 0.0000 0.1167
Cu ×2 at 0.0000 0.0000 0.7745
Pd ×4 at 0.5000 0.2476 0.8689
Volume 95.8 Å³ per formula unit, formation energy -2.61 eV per formula unit

NdPdCu4
Space group R3m (No. 160), 18 atoms in the conventional cell
Cell: a = 4.983 Å, c = 12.918 Å
Nd ×3 at 0.0000 0.0000 0.0008
Cu ×9 at 0.1676 0.8324 0.2039
Cu ×3 at 0.6667 0.3333 0.0981
Pd ×3 at 0.3333 0.6667 0.0397
Volume 92.6 Å³ per formula unit, formation energy -1.80 eV per formula unit

RbCuNd2S4
Space group Cmcm (No. 63), 32 atoms in the conventional cell
Cell: a = 4.054 Å, b = 13.900 Å, c = 13.891 Å
Rb ×4 at 0.0000 0.3928 0.2500
Nd ×8 at 0.5000 0.3660 0.9387
Cu ×4 at 0.0000 0.3359 0.7500
S ×4 at 0.0000 0.5000 0.5000
S ×4 at 0.0000 0.0740 0.2500
S ×8 at 0.5000 0.2611 0.3884
Volume 195.7 Å³ per formula unit, formation energy -15.31 eV per formula unit

Nd2RuCu
Space group Fm-3m (No. 225), 16 atoms in the conventional cell
Cell: a = 6.983 Å
Nd ×8 at 0.2500 0.2500 0.7500
Cu ×4 at 0.5000 0.0000 0.5000
Ru ×4 at 0.0000 0.0000 0.5000
Volume 85.1 Å³ per formula unit, formation energy -0.86 eV per formula unit

CuNd3SnS7
Space group P6_3 (No. 173), 24 atoms in the conventional cell
Cell: a = 10.059 Å, c = 5.932 Å
Nd ×6 at 0.2226 0.3569 0.7547
Cu ×2 at 0.0000 0.0000 0.2116
Sn ×2 at 0.3333 0.6667 0.3306
S ×6 at 0.0874 0.5140 0.5008
S ×6 at 0.0987 0.8420 0.2288
S ×2 at 0.6667 0.3333 0.4368
Volume 259.9 Å³ per formula unit, formation energy -20.76 eV per formula unit

SrCuNdS3
Space group Pnma (No. 62), 24 atoms in the conventional cell
Cell: a = 10.497 Å, b = 3.984 Å, c = 12.812 Å
Sr ×4 at 0.2118 0.7500 0.9976
Nd ×4 at 0.4832 0.7500 0.2325
Cu ×4 at 0.2674 0.7500 0.7231
S ×4 at 0.2409 0.7500 0.3270
S ×4 at 0.4516 0.7500 0.6199
S ×4 at 0.1032 0.7500 0.6002
Volume 133.9 Å³ per formula unit, formation energy -11.75 eV per formula unit

CuNd3SiSe7
Space group P6_3 (No. 173), 24 atoms in the conventional cell
Cell: a = 10.478 Å, c = 5.963 Å
Nd ×6 at 0.1272 0.3560 0.7478
Cu ×2 at 0.0000 0.0000 0.2210
Si ×2 at 0.3333 0.6667 0.3356
Se ×2 at 0.3333 0.6667 0.9607
Se ×6 at 0.0916 0.2574 0.2346
Se ×6 at 0.4789 0.8952 0.4840
Volume 283.5 Å³ per formula unit, formation energy -19.44 eV per formula unit

NdCuSi
Space group P-6m2 (No. 187), 3 atoms in the conventional cell
Cell: a = 4.115 Å, c = 4.077 Å
Nd ×1 at 0.3333 0.6667 0.5000
Cu ×1 at 0.6667 0.3333 0.0000
Si ×1 at 0.0000 0.0000 0.0000
Volume 59.8 Å³ per formula unit, formation energy -1.92 eV per formula unit